Relaxed crystal structures (calculated, machine-learned potential, ±0.04 eV per atom)

### Hg2SnSe4
Space group I-4 (No. 82), 14 atoms in the conventional cell
Cell: a = 5.759 Å, c = 11.505 Å
Sn ×2 at 0.0000 0.5000 0.7500
Hg ×2 at 0.5000 0.5000 0.0000
Hg ×2 at 0.5000 0.0000 0.7500
Se ×8 at 0.7940 0.7754 0.8880
Volume 190.8 Å³ per formula unit, formation energy -2.49 eV per formula unit
Same arrangement of atoms: CdGa2Te4

---

### K2CoUP2O11
Space group P2_1/c (No. 14), 68 atoms in the conventional cell
Cell: a = 8.000 Å, b = 16.797 Å, c = 7.809 Å, β = 104.91 °
K ×4 at 0.7442 0.7794 0.3942
K ×4 at 0.7899 0.0191 0.2279
U ×4 at 0.6973 0.9658 0.7115
Co ×4 at 0.1848 0.7312 0.2998
P ×4 at 0.4009 0.8464 0.5481
P ×4 at 0.0160 0.8715 0.0740
O ×4 at 0.3943 0.7942 0.3869
O ×4 at 0.9863 0.7984 0.1815
O ×4 at 0.5742 0.8352 0.6869
O ×4 at 0.8251 0.9280 0.5678
O ×4 at 0.0949 0.9406 0.1986
O ×4 at 0.4124 0.9365 0.5028
O ×4 at 0.5669 0.0070 0.8459
O ×4 at 0.2410 0.8349 0.6159
O ×4 at 0.8374 0.9000 0.9647
O ×4 at 0.1312 0.8517 0.9520
O ×4 at 0.5238 0.8547 0.0570
Volume 253.5 Å³ per formula unit, formation energy -40.22 eV per formula unit